ThPb polymorphs (calculated, from a machine-learned potential, ±0.3 kcal/mol)

A) P4/mmm, 57.9 Å³ per formula unit, relative energy 0.0 kcal/mol; a = 3.611 Å, c = 4.443 Å
   Th (0.000, 0.000, 0.500): 8 Pb at 3.38 Å, 10 Th at 3.61–5.11 Å
   Pb (0.500, 0.500, 0.000): 8 Th at 3.38 Å, 4 Pb at 3.61 Å

B) I4_1/amd, 59.2 Å³ per formula unit, relative energy 1.6 kcal/mol; a = 4.621 Å, c = 11.096 Å; origin choice 2
   Th (0.500, 0.750, 0.875): 8 Pb at 3.27–3.61 Å, 8 Th at 3.61–4.62 Å
   Pb (0.500, 0.250, 0.625): 8 Th at 3.27–3.61 Å, 4 Pb at 3.61 Å


Crystal structures (±0.05 eV per atom)

Pr2ThS5
Space group Pnma (No. 62), 32 atoms in the conventional cell
Cell: a = 11.918 Å, b = 8.203 Å, c = 7.499 Å
Pr ×8; neighbours 8 S at 2.86–3.08 Å
Th ×4; neighbours 8 S at 2.72–3.66 Å
S ×8; neighbours 2 Th at 2.72–2.80 Å, 2 Pr at 2.86–2.89 Å
S ×4; neighbours 1 Th at 2.82 Å, 4 Pr at 2.99–3.08 Å
S ×4; neighbours 1 Th at 2.88 Å, 4 Pr at 2.96 Å
S ×4; neighbours 2 Th at 2.87–3.66 Å, 4 Pr at 2.91–2.97 Å
Volume 183.3 Å³ per formula unit, formation energy -19.16 eV per formula unit

NiNd2MnO6
Space group P2_1/c (No. 14), 20 atoms in the conventional cell
Cell: a = 5.357 Å, b = 5.496 Å, c = 9.305 Å, β = 125.11 °
Nd ×4; neighbours 10 O at 2.33–3.19 Å
Mn ×2; neighbours 6 O at 1.90–1.91 Å
Ni ×2; neighbours 6 O at 2.02–2.05 Å
O ×4; neighbours 1 Mn at 1.91 Å, 1 Ni at 2.05 Å, 3 Nd at 2.35–2.65 Å
O ×4; neighbours 1 Mn at 1.91 Å, 1 Ni at 2.04 Å, 3 Nd at 2.36–2.66 Å
O ×4; neighbours 1 Mn at 1.90 Å, 1 Ni at 2.02 Å, 4 Nd at 2.33–3.19 Å
Volume 112.1 Å³ per formula unit, formation energy -28.24 eV per formula unit

Hf6FeAl2
Space group P-62m (No. 189), 9 atoms in the conventional cell
Cell: a = 7.827 Å, c = 3.287 Å
Hf ×3; neighbours 4 Al at 2.92 Å, 1 Fe at 3.08 Å, 12 Hf at 3.16–4.17 Å
Hf ×3; neighbours 2 Fe at 2.57 Å, 2 Al at 2.97 Å, 10 Hf at 3.16–3.43 Å
Al ×2; neighbours 9 Hf at 2.92–2.97 Å
Fe ×1; neighbours 9 Hf at 2.57–3.08 Å, 2 Fe at 3.29 Å
Volume 174.4 Å³ per formula unit, formation energy -2.73 eV per formula unit
Same arrangement of atoms: Hf6PtAl2, Hf6CoGa2, Zr6FeSn2, Zr6CoGa2